Relaxed crystal structures (calculated, ±0.05 eV per atom)

### Rb2FeH2Br5O
Space group Pnma (No. 62), 44 atoms in the conventional cell
Cell: a = 14.228 Å, b = 10.236 Å, c = 7.410 Å
Rb ×8 at 0.6443 0.5028 0.8456; neighbours 10 Br at 3.44–3.97 Å
Fe ×4 at 0.8866 0.7500 0.8012; neighbours 1 O at 2.10 Å, 5 Br at 2.48–2.55 Å
H ×8 at 0.9723 0.1733 0.9684; neighbours 1 O at 0.97 Å
Br ×4 at 0.7805 0.7500 0.0733; neighbours 1 Fe at 2.52 Å, 4 Rb at 3.45–3.61 Å
Br ×8 at 0.8983 0.5026 0.8159; neighbours 1 Fe at 2.54 Å, 4 Rb at 3.54–3.97 Å
Br ×4 at 0.7486 0.7500 0.5970; neighbours 1 Fe at 2.48 Å, 4 Rb at 3.46–3.53 Å
Br ×4 at 0.9946 0.7500 0.5261; neighbours 1 Fe at 2.55 Å, 4 Rb at 3.44–3.52 Å
O ×4 at 0.0062 0.7500 0.9664; neighbours 2 H at 0.97 Å, 1 Fe at 2.10 Å
Volume 269.8 Å³ per formula unit, formation energy -14.54 eV per formula unit

### InFeBr3
Space group Pnma (No. 62), 20 atoms in the conventional cell
Cell: a = 9.306 Å, b = 3.921 Å, c = 14.874 Å
In ×4 at 0.5435 0.2500 0.1727; neighbours 8 Br at 3.24–3.42 Å
Fe ×4 at 0.6597 0.7500 0.4458; neighbours 6 Br at 2.53–2.69 Å
Br ×4 at 0.0239 0.7500 0.8988; neighbours 3 Fe at 2.63–2.69 Å, 1 In at 3.42 Å
Br ×4 at 0.2278 0.2500 0.7088; neighbours 1 Fe at 2.53 Å, 4 In at 3.24–3.39 Å
Br ×4 at 0.6756 0.7500 0.0035; neighbours 2 Fe at 2.63 Å, 3 In at 3.32–3.42 Å
Volume 135.7 Å³ per formula unit, formation energy -3.95 eV per formula unit

### K4FeZr6Br18
Space group P-1 (No. 2), 29 atoms in the conventional cell
Cell: a = 10.147 Å, b = 10.372 Å, c = 10.491 Å, α = 119.54 °, β = 98.52 °, γ = 104.99 °
K ×2 at 0.6364 0.5225 0.2262; neighbours 10 Br at 3.17–4.22 Å
K ×2 at 0.7029 0.2197 0.5760; neighbours 8 Br at 3.15–4.14 Å
Zr ×2 at 0.1656 0.0667 0.2385; neighbours 5 Br at 2.67–2.79 Å
Zr ×2 at 0.8566 0.1345 0.1486; neighbours 5 Br at 2.68–2.74 Å
Zr ×2 at 0.1502 0.2532 0.0419; neighbours 5 Br at 2.69–2.78 Å
Fe ×1 at 0.0000 0.0000 0.0000
Br ×2 at 0.0062 0.4245 0.2042; neighbours 2 Zr at 2.70 Å, 2 K at 3.41–4.14 Å
Br ×2 at 0.3426 0.3556 0.3121; neighbours 2 Zr at 2.70 Å, 2 K at 3.52–4.14 Å
Br ×2 at 0.3257 0.5409 0.0933; neighbours 1 Zr at 2.78 Å, 3 K at 3.19–3.34 Å
Br ×2 at 0.0132 0.7973 0.2189; neighbours 2 Zr at 2.70 Å, 2 K at 3.43–4.17 Å
Br ×2 at 0.7017 0.2899 0.3165; neighbours 1 Zr at 2.74 Å, 2 K at 3.15–3.17 Å
Br ×2 at 0.3212 0.1320 0.8840; neighbours 2 Zr at 2.69 Å, 2 K at 3.88–4.22 Å
Br ×2 at 0.0262 0.2216 0.4264; neighbours 2 Zr at 2.71 Å, 2 K at 3.76–3.84 Å
Br ×2 at 0.3351 0.9267 0.0993; neighbours 2 Zr at 2.67 Å
Br ×2 at 0.3554 0.1375 0.5068; neighbours 1 Zr at 2.79 Å, 3 K at 3.21–3.28 Å
Volume 876.5 Å³ per formula unit, formation energy -47.94 eV per formula unit

### LiFeBr4
Space group P2_1/c (No. 14), 24 atoms in the conventional cell
Cell: a = 7.407 Å, b = 6.685 Å, c = 13.370 Å, β = 93.10 °
Li ×4 at 0.6442 0.9920 0.3723; neighbours 6 Br at 2.63–2.81 Å
Fe ×4 at 0.7951 0.6772 0.0998; neighbours 4 Br at 2.32–2.37 Å
Br ×4 at 0.0680 0.6807 0.1935; neighbours 1 Fe at 2.32 Å, 1 Li at 2.67 Å
Br ×4 at 0.5608 0.8277 0.1873; neighbours 1 Fe at 2.37 Å, 2 Li at 2.75–2.80 Å
Br ×4 at 0.8117 0.6711 0.4439; neighbours 1 Fe at 2.33 Å, 1 Li at 2.63 Å
Br ×4 at 0.6882 0.3499 0.0652; neighbours 1 Fe at 2.36 Å, 2 Li at 2.79–2.81 Å
Volume 165.3 Å³ per formula unit, formation energy -6.16 eV per formula unit

### Li2FeBr4
Space group Cmmm (No. 65), 14 atoms in the conventional cell
Cell: a = 7.658 Å, b = 10.795 Å, c = 3.797 Å
Li ×4 at 0.2500 0.7500 0.0000; neighbours 6 Br at 2.70 Å
Fe ×2 at 0.5000 0.5000 0.5000; neighbours 6 Br at 2.62 Å
Br ×4 at 0.2382 0.0000 0.0000; neighbours 2 Fe at 2.63 Å, 2 Li at 2.70 Å
Br ×4 at 0.5000 0.7429 0.5000; neighbours 1 Fe at 2.62 Å, 4 Li at 2.70 Å
Volume 156.9 Å³ per formula unit, formation energy -9.56 eV per formula unit

### Sr3MgFe2Br2O5
Space group P4mm (No. 99), 13 atoms in the conventional cell
Cell: a = 3.944 Å, c = 14.464 Å
Sr ×1 at 0.0000 0.0000 0.2625; neighbours 4 O at 2.50 Å, 5 Br at 3.14–3.84 Å
Sr ×1 at 0.0000 0.0000 0.7573; neighbours 4 O at 2.48 Å, 1 Br at 3.32 Å
Sr ×1 at 0.0000 0.0000 0.0079; neighbours 12 O at 2.79–2.92 Å
Mg ×1 at 0.5000 0.5000 0.5883; neighbours 4 Br at 2.92 Å
Fe ×1 at 0.5000 0.5000 0.1367; neighbours 5 O at 1.86–1.99 Å, 1 Br at 3.27 Å
Fe ×1 at 0.5000 0.5000 0.8770; neighbours 5 O at 1.89–1.98 Å
Br ×1 at 0.5000 0.5000 0.3626; neighbours 4 Sr at 3.14 Å, 1 Fe at 3.27 Å
Br ×1 at 0.0000 0.0000 0.5280; neighbours 4 Mg at 2.92 Å, 2 Sr at 3.32–3.84 Å
O ×2 at 0.5000 0.0000 0.8617; neighbours 2 Fe at 1.98 Å, 4 Sr at 2.48–2.89 Å
O ×2 at 0.5000 0.0000 0.1565; neighbours 2 Fe at 1.99 Å, 4 Sr at 2.50–2.92 Å
O ×1 at 0.5000 0.5000 0.0080; neighbours 2 Fe at 1.86–1.89 Å, 4 Sr at 2.79 Å
Volume 225.0 Å³ per formula unit, formation energy -28.18 eV per formula unit